Crystal structure (calculated, machine-learned potential, ±5 kJ/mol per atom)

### NaBaSn
Space group F-43m (No. 216), 12 atoms in the conventional cell
Cell: a = 7.553 Å
Ba ×4 at 0.2500 0.2500 0.2500; neighbours 4 Na at 3.27 Å, 6 Sn at 3.78 Å, 12 Ba at 5.34 Å
Na ×4 at 0.5000 0.0000 0.0000; neighbours 4 Ba at 3.27 Å, 4 Sn at 3.27 Å
Sn ×4 at 0.2500 0.7500 0.2500; neighbours 4 Na at 3.27 Å, 6 Ba at 3.78 Å
Volume 107.7 Å³ per formula unit, formation energy −65 kJ/mol


Crystal structures

### KMg14Cu
Space group Amm2 (No. 38), 32 atoms in the conventional cell
Cell: a = 10.377 Å, b = 6.334 Å, c = 11.391 Å
K ×2 at 0.5000 0.0000 0.6853; neighbours 2 Cu at 3.21 Å, 14 Mg at 3.24–4.23 Å
Mg ×2 at 0.0000 0.5000 0.6686; neighbours 12 Mg at 3.15–3.35 Å
Mg ×2 at 0.0000 0.0000 0.6648; neighbours 12 Mg at 3.12–3.29 Å
Mg ×4 at 0.5000 0.7414 0.4361; neighbours 1 Cu at 2.80 Å, 8 Mg at 3.06–3.35 Å, 2 K at 3.24–3.28 Å
Mg ×4 at 0.0000 0.7565 0.4163; neighbours 12 Mg at 3.06–3.43 Å
Mg ×8 at 0.2456 0.7438 0.5792; neighbours 10 Mg at 3.09–3.37 Å, 1 Cu at 3.14 Å, 1 K at 3.33 Å
Mg ×4 at 0.2758 0.0000 0.3216; neighbours 1 Cu at 3.10 Å, 11 Mg at 3.13–3.43 Å, 2 K at 4.23 Å
Mg ×4 at 0.2343 0.5000 0.3362; neighbours 11 Mg at 3.06–3.35 Å, 1 K at 3.25 Å
Cu ×2 at 0.5000 0.5000 0.6416; neighbours 8 Mg at 2.80–3.14 Å, 2 K at 3.21 Å
Volume 374.3 Å³ per formula unit, formation energy 186 kJ/mol

---

### PbH3CN2I3
Space group Pnma (No. 62), 40 atoms in the conventional cell
Cell: a = 8.015 Å, b = 12.408 Å, c = 9.048 Å
H ×4 at 0.6435 0.7500 0.4781; neighbours 1 N at 1.05 Å
H ×8 at 0.4846 0.8188 0.3959; neighbours 1 N at 1.05 Å
Pb ×4 at 0.5000 0.5000 0.0000; neighbours 6 I at 3.17–3.22 Å
C ×4 at 0.5790 0.2500 0.4130; neighbours 2 N at 1.15–1.39 Å
I ×4 at 0.9588 0.7500 0.4402; neighbours 2 Pb at 3.17 Å
I ×8 at 0.3456 0.5009 0.3285; neighbours 2 Pb at 3.17–3.22 Å
N ×4 at 0.5150 0.7500 0.4575; neighbours 3 H at 1.05 Å, 1 C at 1.39 Å
N ×4 at 0.6670 0.2500 0.3122; neighbours 1 C at 1.15 Å
Volume 224.9 Å³ per formula unit, formation energy -126 kJ/mol

---

### GdCo2Si2
Space group I4/mmm (No. 139), 10 atoms in the conventional cell
Cell: a = 3.889 Å, c = 9.796 Å
Gd ×2 at 0.0000 0.0000 0.0000; neighbours 10 Si at 3.02–3.64 Å, 8 Co at 3.13 Å, 4 Gd at 3.89 Å
Co ×4 at 0.0000 0.5000 0.7500; neighbours 4 Si at 2.28 Å, 4 Co at 2.75 Å, 4 Gd at 3.13 Å
Si ×4 at 0.5000 0.5000 0.8718; neighbours 4 Co at 2.28 Å, 1 Si at 2.51 Å, 5 Gd at 3.02–3.64 Å
Volume 74.1 Å³ per formula unit, formation energy -386 kJ/mol